# Relaxed crystal structures (computed, machine-learned potential, ±0.05 eV per atom)

SmAlGe
Space group I4_1md (No. 109), 12 atoms in the conventional cell
Cell: a = 4.184 Å, c = 14.581 Å
Sm ×4 at 0.0000 0.0000 0.3353; neighbours 6 Ge at 3.19–3.22 Å, 6 Al at 3.20 Å, 8 Sm at 4.18–4.20 Å
Al ×4 at 0.5000 0.5000 0.4190; neighbours 3 Ge at 2.42 Å, 6 Sm at 3.20 Å
Ge ×4 at 0.0000 0.5000 0.0033; neighbours 3 Al at 2.42 Å, 6 Sm at 3.19–3.22 Å
Volume 63.8 Å³ per formula unit, formation energy -2.27 eV per formula unit
Same arrangement of atoms: PrPtSi, LaIrAs, EuPtAs, ThRhSi

Sm2AlGe6
Space group C2/m (No. 12), 36 atoms in the conventional cell
Cell: a = 8.242 Å, b = 8.579 Å, c = 10.552 Å, β = 101.55 °
Sm ×8 at 0.9135 0.7522 0.1615; neighbours 10 Ge at 3.05–3.36 Å, 2 Al at 3.29–3.32 Å, 6 Sm at 3.90–4.33 Å
Al ×4 at 0.6985 0.5000 0.3006; neighbours 5 Ge at 2.49–2.61 Å, 4 Sm at 3.29–3.32 Å
Ge ×8 at 0.2199 0.2866 0.3842; neighbours 3 Ge at 2.48–2.52 Å, 1 Al at 2.61 Å, 2 Sm at 3.10 Å
Ge ×4 at 0.1377 0.5000 0.0868; neighbours 2 Ge at 2.58–2.62 Å, 6 Sm at 3.05–3.36 Å
Ge ×4 at 0.3522 0.5000 0.9398; neighbours 1 Al at 2.49 Å, 2 Ge at 2.51–2.58 Å, 6 Sm at 3.11–3.20 Å
Ge ×4 at 0.0102 0.5000 0.3838; neighbours 3 Ge at 2.49–2.52 Å, 1 Al at 2.54 Å, 2 Sm at 3.17 Å
Ge ×4 at 0.4296 0.5000 0.3843; neighbours 3 Ge at 2.48–2.52 Å, 1 Al at 2.54 Å, 2 Sm at 3.15 Å
Volume 182.7 Å³ per formula unit, formation energy -4.60 eV per formula unit